## Polymorphs of Ni2YO4 (calculated, ±5 kJ/mol)

a) C2, 74.3 Å³ per formula unit, energy above the lowest 42.8 kJ/mol
   Y: 8 O at 2.19–2.60 Å
   Y: 8 O at 2.19–2.56 Å
   Ni: 6 O at 2.01–2.16 Å
   Ni: 6 O at 1.89–2.33 Å
   O: 3 Ni at 1.89–2.16 Å, 2 Y at 2.19–2.56 Å
   O: 3 Ni at 1.91–2.33 Å, 2 Y at 2.22–2.47 Å
   O: 3 Ni at 1.89–2.13 Å, 2 Y at 2.19–2.60 Å
   O: 3 Ni at 1.91–2.23 Å, 2 Y at 2.23–2.50 Å
b) I4_1/a, 72.9 Å³ per formula unit, energy above the lowest 0.0 kJ/mol
   Y: 8 O at 2.34–2.36 Å
   Ni: 4 O at 1.85–1.87 Å
   O: 2 Ni at 1.85–1.87 Å, 2 Y at 2.34–2.36 Å
c) Imma, 81.6 Å³ per formula unit, energy above the lowest 154.0 kJ/mol
   Y: 6 O at 2.20–2.23 Å
   Ni: 4 O at 1.88–1.91 Å
   Ni: 6 O at 2.04–2.16 Å
   O: 3 Ni at 1.91–2.16 Å, 1 Y at 2.23 Å
   O: 2 Ni at 1.88–2.04 Å, 2 Y at 2.20 Å

* * *

## Polymorphs of BaMgCuNiYO5 (±1.5 kcal/mol)

a) Cm, 130.8 Å³ per formula unit, relative energy 6.5 kcal/mol; a = 17.869 Å, b = 3.824 Å, c = 3.884 Å, β = 99.6 °
   Ba: 8 O at 2.79–3.01 Å
   Y: 8 O at 2.25–3.07 Å
   Mg: 5 O at 1.90–2.20 Å
   Cu: 4 O at 1.92–1.95 Å
   Ni: 4 O at 1.92–1.95 Å
   O: 0 to 2 Ni at 1.92–1.95 Å, 0 to 2 Mg at 1.90–2.20 Å, 0 to 2 Y at 2.25–3.07 Å, 0 to 2 Cu at 1.92–1.95 Å, 0 to 4 Ba at 2.79–3.01 Å

b) Cm, 130.6 Å³ per formula unit, relative energy 0.0 kcal/mol; a = 17.877 Å, b = 4.053 Å, c = 3.643 Å, β = 98.2 °
   Ba: 10 O at 2.69–3.32 Å
   Y: 6 O at 2.23–2.39 Å
   Mg: 4 O at 1.98–2.09 Å
   Cu: 4 O at 2.07–2.16 Å
   Ni: 5 O at 1.98–2.05 Å
   O: 0 to 2 Ni at 1.98–2.05 Å, 0 to 2 Y at 2.23–2.39 Å, 0 to 4 Ba at 2.69–3.32 Å, 0 to 2 Mg at 1.98–2.09 Å, 0 to 2 Cu at 2.07–2.16 Å

* * *

## Crystal structures (±1.2 kcal/mol per atom)

### Y4Ni
Space group I4_1/amd (No. 141), 20 atoms in the conventional cell, origin choice 2
Cell: a = 8.418 Å, c = 8.090 Å
Y ×16 at 0.7980 0.7500 0.9610; neighbours 2 Ni at 2.60–3.21 Å, 13 Y at 3.40–4.75 Å
Ni ×4 at 0.5000 0.2500 0.1250; neighbours 8 Y at 2.60–3.21 Å
Volume 143.3 Å³ per formula unit, formation energy -12 kcal/mol

### NdEu2TaO6
Space group Fm-3m (No. 225), 40 atoms in the conventional cell
Cell: a = 8.457 Å
Nd ×4 at 0.0000 0.5000 0.0000; neighbours 6 O at 2.26 Å
Eu ×8 at 0.2500 0.7500 0.7500; neighbours 12 O at 2.99 Å
Ta ×4 at 0.5000 0.5000 0.0000; neighbours 6 O at 1.97 Å
O ×24 at 0.7331 0.5000 0.0000; neighbours 1 Ta at 1.97 Å, 1 Nd at 2.26 Å, 4 Eu at 2.99 Å
Volume 151.2 Å³ per formula unit, formation energy -764 kcal/mol

### EuRuB4
Space group Pbam (No. 55), 24 atoms in the conventional cell
Cell: a = 5.979 Å, b = 11.577 Å, c = 3.566 Å
Eu ×4 at 0.1277 0.8497 0.5000; neighbours 14 B at 2.66–2.78 Å, 4 Ru at 2.99–3.13 Å, 5 Eu at 3.57–3.80 Å
B ×4 at 0.2857 0.6846 0.0000; neighbours 3 B at 1.84–1.86 Å, 2 Ru at 2.26 Å, 4 Eu at 2.74–2.78 Å
B ×4 at 0.3622 0.5308 0.0000; neighbours 3 B at 1.74–1.84 Å, 2 Ru at 2.34 Å, 4 Eu at 2.75 Å
B ×4 at 0.3884 0.9538 0.0000; neighbours 3 B at 1.71–1.75 Å, 4 Ru at 2.38 Å, 2 Eu at 2.66 Å
B ×4 at 0.4754 0.8095 0.0000; neighbours 3 B at 1.75–1.86 Å, 2 Ru at 2.33 Å, 4 Eu at 2.72–2.78 Å
Ru ×4 at 0.1381 0.5911 0.5000; neighbours 10 B at 2.26–2.39 Å, 3 Ru at 2.68–3.57 Å, 4 Eu at 2.99–3.13 Å
Volume 61.7 Å³ per formula unit, formation energy -64 kcal/mol

### Cr3AlB4
Space group Pmmm (No. 47), 8 atoms in the conventional cell
Cell: a = 2.932 Å, b = 2.966 Å, c = 8.065 Å
Al ×1 at 0.5000 0.0000 0.5000; neighbours 2 B at 2.24 Å, 8 Cr at 2.64 Å, 4 Al at 2.93–2.97 Å
Cr ×2 at 0.0000 0.5000 0.7013; neighbours 6 B at 2.14–2.17 Å, 4 Al at 2.64 Å, 7 Cr at 2.82–3.25 Å
Cr ×1 at 0.5000 0.5000 0.0000; neighbours 12 B at 2.26–2.33 Å, 8 Cr at 2.82–2.97 Å
B ×2 at 0.0000 0.0000 0.1078; neighbours 3 B at 1.73 Å, 6 Cr at 2.14–2.26 Å
B ×2 at 0.5000 0.0000 0.2221; neighbours 2 B at 1.73 Å, 6 Cr at 2.17–2.33 Å, 1 Al at 2.24 Å
Volume 70.1 Å³ per formula unit, formation energy -75 kcal/mol

### Ca7NbSi2N9
Space group P2_1/m (No. 11), 38 atoms in the conventional cell
Cell: a = 6.010 Å, b = 9.879 Å, c = 8.944 Å, β = 92.06 °
Ca ×4 at 0.9316 0.9437 0.3338; neighbours 6 N at 2.42–2.97 Å
Ca ×4 at 0.7493 0.0787 0.0051; neighbours 6 N at 2.34–2.70 Å
Ca ×2 at 0.5879 0.2500 0.6977; neighbours 5 N at 2.35–2.42 Å
Ca ×4 at 0.5693 0.5783 0.6697; neighbours 6 N at 2.44–2.69 Å
Nb ×2 at 0.7791 0.7500 0.0618; neighbours 5 N at 1.89–2.29 Å
Si ×2 at 0.8239 0.2500 0.4382; neighbours 4 N at 1.74–1.81 Å, 1 Si at 2.37 Å
Si ×2 at 0.9586 0.7500 0.7776; neighbours 4 N at 1.71–1.79 Å, 1 Si at 2.37 Å
N ×4 at 0.7326 0.3995 0.5179; neighbours 1 Si at 1.74 Å, 5 Ca at 2.37–2.58 Å
N ×2 at 0.7461 0.2500 0.2406; neighbours 2 Si at 1.79–1.81 Å, 4 Ca at 2.69–2.70 Å
N ×4 at 0.6149 0.9016 0.1574; neighbours 1 Nb at 2.00 Å, 5 Ca at 2.35–2.61 Å
N ×4 at 0.8658 0.6097 0.8692; neighbours 1 Si at 1.71 Å, 1 Nb at 2.29 Å, 4 Ca at 2.34–2.76 Å
N ×2 at 0.0578 0.7500 0.1660; neighbours 1 Nb at 1.89 Å, 5 Ca at 2.42–2.58 Å
N ×2 at 0.1207 0.2500 0.4166; neighbours 2 Si at 1.78–1.80 Å, 4 Ca at 2.65–2.97 Å
Volume 265.3 Å³ per formula unit, formation energy -565 kcal/mol

### Li4Cu3O6
Space group C2/m (No. 12), 52 atoms in the conventional cell
Cell: a = 9.994 Å, b = 8.248 Å, c = 7.272 Å, β = 120.51 °
Li ×8 at 0.6376 0.3364 0.8683; neighbours 4 O at 1.88–1.97 Å
Li ×4 at 0.6376 0.0000 0.8542; neighbours 4 O at 1.88–1.94 Å
Li ×4 at 0.5000 0.8052 0.5000; neighbours 6 O at 1.94–2.41 Å
Cu ×8 at 0.6622 0.1642 0.2622; neighbours 4 O at 1.80–1.85 Å
Cu ×4 at 0.8353 0.0000 0.7199; neighbours 4 O at 1.92–1.96 Å
O ×8 at 0.7524 0.8264 0.8172; neighbours 2 Cu at 1.83–1.96 Å, 4 Li at 1.92–2.41 Å
O ×4 at 0.5772 0.0000 0.3419; neighbours 2 Cu at 1.84 Å, 3 Li at 1.88–2.32 Å
O ×4 at 0.7324 0.0000 0.1584; neighbours 2 Cu at 1.85 Å, 3 Li at 1.91–1.95 Å
O ×8 at 0.4267 0.3182 0.6587; neighbours 2 Cu at 1.80–1.92 Å, 2 Li at 1.88–1.94 Å
Volume 129.1 Å³ per formula unit, formation energy -416 kcal/mol

### RhUS3
Space group Pnma (No. 62), 20 atoms in the conventional cell
Cell: a = 7.053 Å, b = 8.559 Å, c = 6.018 Å
U ×4 at 0.6209 0.7500 0.9352; neighbours 9 S at 2.67–3.74 Å
Rh ×4 at 0.0000 0.0000 0.0000; neighbours 6 S at 2.36–2.50 Å
S ×8 at 0.6791 0.0527 0.1581; neighbours 2 Rh at 2.46–2.50 Å, 3 U at 2.76–2.95 Å
S ×4 at 0.5492 0.2500 0.6539; neighbours 2 Rh at 2.36 Å, 3 U at 2.67–3.74 Å
Volume 90.8 Å³ per formula unit, formation energy -148 kcal/mol

### Li5Co5Cu2O12
Space group C2 (No. 5), 48 atoms in the conventional cell
Cell: a = 5.123 Å, b = 8.370 Å, c = 9.248 Å, β = 97.51 °
Li ×4 at 0.2681 0.9138 0.2654; neighbours 6 O at 1.97–2.44 Å
Li ×4 at 0.2328 0.0801 0.7363; neighbours 6 O at 1.94–2.44 Å
Li ×2 at 0.5000 0.4132 0.5000; neighbours 6 O at 1.99–2.10 Å
Co ×2 at 0.5000 0.5852 0.0000; neighbours 6 O at 1.89–1.97 Å
Co ×4 at 0.7449 0.2514 0.7477; neighbours 6 O at 1.87–2.00 Å
Co ×2 at 0.5000 0.9184 0.0000; neighbours 6 O at 1.89–1.98 Å
Co ×2 at 0.5000 0.0871 0.5000; neighbours 6 O at 1.88–2.02 Å
Cu ×2 at 0.5000 0.7511 0.5000; neighbours 6 O at 1.93–2.32 Å
Cu ×2 at 0.5000 0.2518 0.0000; neighbours 6 O at 1.95–2.30 Å
O ×4 at 0.4192 0.7515 0.1246; neighbours 3 Co at 1.89–1.96 Å, 2 Li at 2.10–2.14 Å, 1 Cu at 2.30 Å
O ×4 at 0.1563 0.9169 0.8889; neighbours 3 Co at 1.92–2.00 Å, 1 Cu at 1.96 Å, 2 Li at 2.04–2.44 Å
O ×4 at 0.3735 0.9116 0.6244; neighbours 2 Co at 1.93–2.02 Å, 1 Cu at 1.93 Å, 3 Li at 1.94–2.10 Å
O ×4 at 0.1603 0.0948 0.3811; neighbours 2 Co at 1.88–1.93 Å, 1 Cu at 1.96 Å, 3 Li at 1.97–2.16 Å
O ×4 at 0.3420 0.0875 0.1108; neighbours 3 Co at 1.91–1.99 Å, 1 Cu at 1.95 Å, 2 Li at 2.11–2.44 Å
O ×4 at 0.4157 0.2414 0.6346; neighbours 2 Co at 1.87–1.88 Å, 3 Li at 1.95–2.01 Å, 1 Cu at 2.32 Å
Volume 196.6 Å³ per formula unit, formation energy -828 kcal/mol

* * *

## Polymorphs of Mg6NiYO8 (±2 kcal/mol)

a) P4/mmm, 165.5 Å³ per formula unit, energy above the lowest 22.0 kcal/mol; a = 4.277 Å, c = 9.049 Å
   Y: 6 O at 2.14–2.18 Å
   Mg: 6 O at 2.04–2.49 Å
   Ni: 6 O at 2.14–2.34 Å
   O: 4 to 6 Mg at 2.04–2.49 Å, 0 to 2 Y at 2.14–2.18 Å, 0 to 2 Ni at 2.14–2.34 Å

b) P4/mmm, 162.8 Å³ per formula unit, energy above the lowest 0.0 kcal/mol; a = 4.275 Å, c = 8.908 Å
   Y: 6 O at 2.14–2.32 Å
   Mg: 6 O at 2.01–2.37 Å
   Ni: 4 O at 2.14 Å
   O: 2 to 6 Mg at 2.01–2.37 Å, 0 to 2 Y at 2.14–2.32 Å, 0 to 2 Ni at 2.14 Å

* * *

## Polymorphs of NiYO3 (±0.8 kcal/mol)

1) Cmc2_1, 60.4 Å³ per formula unit, relative energy 14.3 kcal/mol; a = 10.581 Å, b = 6.093 Å, c = 11.235 Å
   Y: 7 to 8 O at 2.25–3.17 Å
   Ni: 4 to 5 O at 1.82–2.09 Å
   O: 1 to 3 Ni at 1.82–2.09 Å, 1 to 3 Y at 2.25–3.17 Å

2) Pnma, 52.2 Å³ per formula unit, relative energy 0.0 kcal/mol; a = 5.557 Å, b = 7.313 Å, c = 5.142 Å
   Y: 9 O at 2.24–3.04 Å
   Ni: 6 O at 1.91–2.02 Å
   O: 2 Ni at 1.91–2.02 Å, 3 Y at 2.24–3.04 Å

3) P6_3/mmc, 59.9 Å³ per formula unit, relative energy 16.2 kcal/mol; a = 3.519 Å, c = 11.172 Å
   Y: 8 O at 2.25–2.79 Å
   Ni: 5 O at 1.82–2.03 Å
   O: 1 to 3 Ni at 1.82–2.03 Å, 2 to 3 Y at 2.25–2.79 Å

4) Pm-3m, 50.8 Å³ per formula unit, relative energy 23.3 kcal/mol; a = 3.703 Å
   Y: 12 O at 2.62 Å
   Ni: 6 O at 1.85 Å
   O: 2 Ni at 1.85 Å, 4 Y at 2.62 Å

* * *

## Polymorphs of Ba2Ni3YO7 (±7 meV/atom)

a) Pmmm, 168.2 Å³ per formula unit, energy above the lowest 1 meV/atom
   Ba: 10 O at 2.74–2.93 Å
   Y: 8 O at 2.38–2.40 Å
   Ni: 4 to 5 O at 1.85–2.01 Å
   O: 2 Ni at 1.85–2.01 Å, 2 to 4 Ba at 2.74–2.93 Å, 0 to 2 Y at 2.38–2.40 Å

b) Fmmm, 167.7 Å³ per formula unit, energy above the lowest 0 meV/atom
   Ba: 10 O at 2.72–2.95 Å
   Y: 8 O at 2.37 Å
   Ni: 4 to 5 O at 1.87–2.05 Å
   O: 2 Ni at 1.87–2.05 Å, 2 to 4 Ba at 2.72–2.95 Å, 0 to 2 Y at 2.37 Å

c) Cmmm, 167.7 Å³ per formula unit, energy above the lowest 0 meV/atom
   Ba: 10 O at 2.73–2.95 Å
   Y: 8 O at 2.38–2.39 Å
   Ni: 4 to 5 O at 1.86–2.06 Å
   O: 2 Ni at 1.86–2.06 Å, 2 to 4 Ba at 2.73–2.95 Å, 0 to 2 Y at 2.38–2.39 Å